Isostructural LPd2Pb, L = Nd, Sm, Tb, Dy and Ho, Fm-3m (No. 225) (calculated, ±0.05 eV/atom)

| compound | a (Å) | volume per formula unit (Å³) | L–Pd distance (Å) | formation energy (eV/atom) |
| --- | --- | --- | --- | --- |
| NdPd2Pb | 6.855 | 80.5 | 2.97 | -0.779 |
| SmPd2Pb | 6.814 | 79.1 | 2.95 | -0.790 |
| TbPd2Pb | 6.761 | 77.3 | 2.93 | -0.813 |
| DyPd2Pb | 6.745 | 76.7 | 2.92 | -0.826 |
| HoPd2Pb | 6.730 | 76.2 | 2.91 | -0.834 |

Crystal structures of Pd3Pb2S2 (±5 kJ/mol)

A) I2_13, 139.1 Å³ per formula unit, energy above the lowest 3.1 kJ/mol
   Pd: 2 S at 2.32 Å
   Pb: 4 S at 3.07–3.42 Å
   S: 3 Pd at 2.32 Å, 4 Pb at 3.07–3.42 Å
B) R-3m, 137.5 Å³ per formula unit, energy above the lowest 0.0 kJ/mol
   Pd: 2 S at 2.34 Å
   Pb: 2 S at 2.97 Å
   Pb: 6 S at 3.46 Å
   S: 3 Pd at 2.34 Å, 4 Pb at 2.97–3.46 Å

Isostructural ZPdPb, Z = La, Pr, Sm and Dy, P-62m (No. 189) (±5 kJ/mol per atom)

compound	a (Å)	c (Å)	volume per formula unit (Å³)	Z–Pd distance (Å)	energy of formation (kJ/mol)
LaPdPb	7.719	4.180	71.9	3.14	-261
PrPdPb	7.658	4.094	69.3	3.10	-264
SmPdPb	7.637	4.006	67.4	3.07	-260
DyPdPb	7.624	3.887	65.2	3.04	-257

Relaxed crystal structures (±0.07 eV per atom)

### SmPdPb
Space group P-62m (No. 189), 9 atoms in the conventional cell
Cell: a = 7.637 Å, c = 4.006 Å
Sm ×3; neighbours 5 Pd at 3.07 Å, 6 Pb at 3.25–3.37 Å, 6 Sm at 4.01–4.03 Å
Pd ×2; neighbours 3 Pb at 2.86 Å, 6 Sm at 3.07 Å
Pd ×1; neighbours 6 Pb at 2.83 Å, 3 Sm at 3.08 Å
Pb ×3; neighbours 4 Pd at 2.83–2.86 Å, 6 Sm at 3.25–3.37 Å, 2 Pb at 3.47 Å
Volume 67.4 Å³ per formula unit, formation energy -2.70 eV per formula unit

### SmPdPb
Space group P-6m2 (No. 187), 3 atoms in the conventional cell
Cell: a = 4.708 Å, c = 3.573 Å
Sm ×1; neighbours 6 Pd at 3.25 Å, 6 Pb at 3.25 Å, 8 Sm at 3.57–4.71 Å
Pd ×1; neighbours 3 Pb at 2.72 Å, 6 Sm at 3.25 Å
Pb ×1; neighbours 3 Pd at 2.72 Å, 6 Sm at 3.25 Å, 2 Pb at 3.57 Å
Volume 68.6 Å³ per formula unit, formation energy -2.59 eV per formula unit

### TbPd2Pb
Space group Fm-3m (No. 225), 16 atoms in the conventional cell
Cell: a = 6.761 Å
Tb ×4; neighbours 8 Pd at 2.93 Å, 6 Pb at 3.38 Å, 12 Tb at 4.78 Å
Pd ×8; neighbours 4 Tb at 2.93 Å, 4 Pb at 2.93 Å, 6 Pd at 3.38 Å
Pb ×4; neighbours 8 Pd at 2.93 Å, 6 Tb at 3.38 Å
Volume 77.3 Å³ per formula unit, formation energy -3.25 eV per formula unit

### Pd3Pb2Te2
Space group Pmmn (No. 59), 14 atoms in the conventional cell
Cell: a = 5.892 Å, b = 8.567 Å, c = 6.217 Å
Te ×4; neighbours 3 Pd at 2.60–2.63 Å, 3 Pb at 3.42–3.47 Å
Pd ×4; neighbours 2 Te at 2.60 Å, 4 Pb at 2.85–3.04 Å, 4 Pd at 2.95 Å
Pd ×2; neighbours 2 Te at 2.63 Å, 4 Pd at 2.95 Å, 4 Pb at 2.95–3.24 Å
Pb ×2; neighbours 6 Pd at 2.97–3.24 Å, 4 Te at 3.47 Å
Pb ×2; neighbours 6 Pd at 2.85–2.95 Å, 2 Te at 3.42 Å
Volume 156.9 Å³ per formula unit, formation energy -2.69 eV per formula unit

### Pd15Tl4Pb
Space group P4/mmm (No. 123), 20 atoms in the conventional cell
Cell: a = 4.004 Å, c = 20.016 Å
Tl ×2; neighbours 12 Pd at 2.83 Å
Tl ×2; neighbours 12 Pd at 2.83 Å
Pd ×1; neighbours 4 Pb at 2.83 Å, 8 Pd at 2.83 Å
Pd ×2; neighbours 8 Pd at 2.83 Å, 4 Tl at 2.83 Å
Pd ×2; neighbours 8 Pd at 2.83 Å, 4 Tl at 2.83 Å
Pd ×4; neighbours 8 Pd at 2.83 Å, 2 Pb at 2.83 Å, 2 Tl at 2.84 Å
Pd ×4; neighbours 4 Tl at 2.83 Å, 8 Pd at 2.83 Å
Pd ×2; neighbours 8 Pd at 2.83 Å, 4 Tl at 2.83 Å
Pb ×1; neighbours 12 Pd at 2.83 Å
Volume 320.8 Å³ per formula unit, formation energy -6.34 eV per formula unit

### PdTlPb
Space group Fmmm (No. 69), 24 atoms in the conventional cell
Cell: a = 5.747 Å, b = 9.436 Å, c = 9.565 Å
Tl ×8; neighbours 4 Pd at 2.91 Å, 3 Tl at 3.09–3.30 Å, 8 Pb at 3.53–3.61 Å
Pd ×8; neighbours 2 Pd at 2.87 Å, 4 Pb at 2.89 Å, 4 Tl at 2.91 Å
Pb ×8; neighbours 4 Pd at 2.89 Å, 3 Pb at 3.10–3.33 Å, 8 Tl at 3.53–3.61 Å
Volume 64.8 Å³ per formula unit, formation energy -0.75 eV per formula unit

### TmPd2Pb
Space group Fm-3m (No. 225), 16 atoms in the conventional cell
Cell: a = 6.705 Å
Tm ×4; neighbours 8 Pd at 2.90 Å, 6 Pb at 3.35 Å, 12 Tm at 4.74 Å
Pd ×8; neighbours 4 Pb at 2.90 Å, 4 Tm at 2.90 Å, 6 Pd at 3.35 Å
Pb ×4; neighbours 8 Pd at 2.90 Å, 6 Tm at 3.35 Å
Volume 75.3 Å³ per formula unit, formation energy -3.32 eV per formula unit

### UPd2Pb
Space group Fm-3m (No. 225), 16 atoms in the conventional cell
Cell: a = 6.827 Å
U ×4; neighbours 8 Pd at 2.96 Å, 6 Pb at 3.41 Å, 12 U at 4.83 Å
Pd ×8; neighbours 4 Pb at 2.96 Å, 4 U at 2.96 Å, 6 Pd at 3.41 Å
Pb ×4; neighbours 8 Pd at 2.96 Å, 6 U at 3.41 Å
Volume 79.6 Å³ per formula unit, formation energy -1.92 eV per formula unit

Isostructural Rb2PdM6, M = Cl, Br and I, Fm-3m (No. 225) (±3 kJ/mol per atom)

| compound | a (Å) | M–Pd distance (Å) | formation energy from the elements (kJ/mol) |
| --- | --- | --- | --- |
| Rb2PdCl6 | 9.753 | 2.31 | -1206 |
| Rb2PdBr6 | 10.267 | 2.46 | -968 |
| Rb2PdI6 | 11.068 | 2.67 | -754 |

Crystal structures of Rb2Pd3S4 (±1.4 kcal/mol)

1) Fddd, 213.9 Å³ per formula unit, relative energy 0.0 kcal/mol; a = 6.094 Å, b = 10.688 Å, c = 26.279 Å; origin choice 2
   Rb (0.875, 0.375, 0.796): 8 S at 3.43–3.61 Å
   Pd (0.375, 0.375, 0.875): 4 S at 2.35 Å
   Pd (0.875, 0.375, 0.125): 4 S at 2.34 Å
   S (0.872, 0.041, 0.933): 3 Pd at 2.34 Å, 4 Rb at 3.43–3.61 Å
2) Fmmm, 214.3 Å³ per formula unit, relative energy 0.0 kcal/mol; a = 6.199 Å, b = 10.501 Å, c = 13.168 Å
   Rb (0.500, 0.000, 0.341): 8 S at 3.44–3.61 Å
   Pd (0.250, 0.250, 0.500): 4 S at 2.35 Å
   Pd (0.000, 0.000, 0.500): 4 S at 2.34 Å
   S (0.000, 0.168, 0.383): 3 Pd at 2.34 Å, 4 Rb at 3.44–3.61 Å